# Crystal structure (calculated, from a machine-learned potential, ±0.04 eV per atom)

### MnU8Se17
Space group C2/m (No. 12), 52 atoms in the conventional cell
Cell: a = 13.914 Å, b = 8.755 Å, c = 10.932 Å, β = 101.77 °
U ×8 at 0.0601 0.7564 0.7026
U ×4 at 0.7030 0.5000 0.4580
U ×4 at 0.1814 0.5000 0.0180
Mn ×2 at 0.0000 0.0000 0.0000
Se ×8 at 0.1270 0.6939 0.4663
Se ×8 at 0.1366 0.8086 0.9671
Se ×4 at 0.7119 0.5000 0.7214
Se ×4 at 0.5586 0.5000 0.2317
Se ×4 at 0.8017 0.5000 0.2465
Se ×4 at 0.0201 0.5000 0.1683
Se ×2 at 0.5000 0.5000 0.5000
Volume 651.9 Å³ per formula unit, formation energy -39.75 eV per formula unit

# Crystal structures (±0.03 eV/atom)

### Mn4VSe5
Space group R-3m (No. 166), 30 atoms in the conventional cell
Cell: a = 3.829 Å, c = 46.885 Å
Mn ×6; neighbours 6 Se at 2.71–2.73 Å
Mn ×6; neighbours 6 Se at 2.71 Å
V ×3; neighbours 6 Se at 2.67 Å
Se ×6; neighbours 3 V at 2.67 Å, 3 Mn at 2.73 Å
Se ×6; neighbours 6 Mn at 2.71 Å
Se ×3; neighbours 6 Mn at 2.71 Å
Volume 198.4 Å³ per formula unit, formation energy -0.916 eV/atom
Same arrangement of atoms: Mg4FeO5, GePb4Te5, SrCd4S5, CdMn4S5

---

### Zn4MnSe5
Space group R3m (No. 160), 30 atoms in the conventional cell
Cell: a = 4.021 Å, c = 49.515 Å
Mn ×3; neighbours 4 Se at 2.51–2.54 Å
Zn ×3; neighbours 4 Se at 2.45 Å
Zn ×3; neighbours 4 Se at 2.45 Å
Zn ×3; neighbours 4 Se at 2.45 Å
Zn ×3; neighbours 4 Se at 2.45 Å
Se ×3; neighbours 1 Zn at 2.45 Å, 3 Mn at 2.51 Å
Se ×3; neighbours 4 Zn at 2.45 Å
Se ×3; neighbours 4 Zn at 2.45 Å
Se ×3; neighbours 4 Zn at 2.45 Å
Se ×3; neighbours 3 Zn at 2.46 Å, 1 Mn at 2.54 Å
Volume 231.1 Å³ per formula unit, formation energy -0.923 eV/atom
Same arrangement of atoms: InGa4Sb5, Zn4FeS5, Cd4MnS5, Zn4FeSe5

---

### Zn4MnSe5
Space group Cm (No. 8), 20 atoms in the conventional cell
Cell: a = 13.366 Å, b = 4.020 Å, c = 9.883 Å, β = 119.39 °
Mn ×2; neighbours 4 Se at 2.53 Å
Zn ×2; neighbours 4 Se at 2.45 Å
Zn ×2; neighbours 4 Se at 2.45 Å
Zn ×2; neighbours 4 Se at 2.45 Å
Zn ×2; neighbours 4 Se at 2.45 Å
Se ×2; neighbours 4 Zn at 2.45 Å
Se ×2; neighbours 2 Zn at 2.45 Å, 2 Mn at 2.53 Å
Se ×2; neighbours 3 Zn at 2.45 Å, 1 Mn at 2.54 Å
Se ×2; neighbours 4 Zn at 2.45 Å
Se ×2; neighbours 3 Zn at 2.45 Å, 1 Mn at 2.54 Å
Volume 231.4 Å³ per formula unit, formation energy -0.925 eV/atom